Relaxed crystal structure (computed, from a machine-learned potential, ±0.05 eV per atom)

Na9Cr2H27O21
Space group P-1 (No. 2), 118 atoms in the conventional cell
Cell: a = 8.577 Å, b = 11.333 Å, c = 11.572 Å, α = 74.27 °, β = 88.16 °, γ = 70.51 °
Na ×2; neighbours 6 O at 2.33–2.60 Å
Na ×2; neighbours 6 O at 2.32–2.46 Å
Na ×2; neighbours 6 O at 2.26–2.51 Å
Na ×2; neighbours 6 O at 2.27–2.59 Å
Na ×2; neighbours 6 O at 2.33–2.52 Å
Na ×2; neighbours 6 O at 2.34–2.49 Å
Na ×2; neighbours 6 O at 2.34–2.51 Å
Na ×2; neighbours 6 O at 2.32–2.45 Å
Na ×2; neighbours 6 O at 2.28–2.57 Å
Cr ×2; neighbours 6 O at 1.98–2.04 Å
Cr ×2; neighbours 6 O at 1.97–2.05 Å
H ×2; neighbours 1 O at 0.96 Å
H ×2; neighbours 1 O at 0.96 Å
H ×2; neighbours 1 O at 0.97 Å
H ×2; neighbours 1 O at 0.97 Å
H ×2; neighbours 1 O at 0.96 Å
H ×2; neighbours 1 O at 0.96 Å
H ×2; neighbours 1 O at 0.96 Å
H ×2; neighbours 1 O at 0.96 Å
H ×2; neighbours 1 O at 0.99 Å
H ×2; neighbours 1 O at 0.96 Å
H ×2; neighbours 1 O at 0.96 Å
H ×2; neighbours 1 O at 0.97 Å
H ×2; neighbours 1 O at 1.01 Å
H ×2; neighbours 1 O at 0.97 Å
H ×2; neighbours 1 O at 1.02 Å
H ×2; neighbours 1 O at 1.00 Å
H ×2; neighbours 1 O at 0.96 Å
H ×2; neighbours 1 O at 1.00 Å
H ×2; neighbours 1 O at 0.98 Å
H ×2; neighbours 1 O at 0.96 Å
H ×2; neighbours 1 O at 0.97 Å
H ×2; neighbours 1 O at 0.99 Å
H ×2; neighbours 1 O at 0.99 Å
H ×2; neighbours 1 O at 0.96 Å
H ×2; neighbours 1 O at 0.96 Å
H ×2; neighbours 1 O at 0.97 Å
H ×2; neighbours 1 O at 0.97 Å
O ×2; neighbours 1 H at 0.96 Å, 3 Na at 2.32–2.39 Å
O ×2; neighbours 2 H at 0.99 Å, 1 Na at 2.33 Å
O ×2; neighbours 1 H at 0.96 Å, 1 Cr at 1.98 Å, 2 Na at 2.27–2.33 Å
O ×2; neighbours 2 H at 0.97–1.01 Å, 2 Na at 2.44–2.60 Å
O ×2; neighbours 1 H at 0.96 Å, 1 Cr at 2.01 Å, 3 Na at 2.26–2.39 Å
O ×2; neighbours 1 H at 0.96 Å, 1 Cr at 2.01 Å, 2 Na at 2.39–2.51 Å
O ×2; neighbours 1 H at 0.96 Å, 1 Cr at 2.05 Å, 4 Na at 2.37–2.49 Å
O ×2; neighbours 1 H at 0.96 Å, 1 Cr at 2.04 Å, 4 Na at 2.33–2.52 Å
O ×2; neighbours 1 H at 0.96 Å
O ×2; neighbours 1 H at 0.96 Å
O ×2; neighbours 1 H at 0.96 Å, 1 Cr at 2.02 Å, 4 Na at 2.34–2.59 Å
O ×2; neighbours 2 H at 0.97–1.00 Å, 3 Na at 2.44–2.57 Å
O ×2; neighbours 2 H at 0.98–1.02 Å, 2 Na at 2.45–2.51 Å
O ×2; neighbours 1 H at 0.96 Å, 1 Cr at 2.02 Å, 4 Na at 2.40–2.46 Å
O ×2; neighbours 1 H at 0.97 Å, 1 Cr at 2.02 Å, 4 Na at 2.34–2.50 Å
O ×2; neighbours 2 H at 0.97–0.99 Å, 2 Na at 2.41 Å
O ×2; neighbours 1 H at 0.97 Å, 1 Cr at 2.00 Å, 3 Na at 2.32–2.38 Å
O ×2; neighbours 1 H at 0.97 Å, 1 Cr at 1.97 Å, 3 Na at 2.28–2.33 Å
O ×2; neighbours 2 H at 0.97–0.99 Å, 2 Na at 2.41–2.45 Å
O ×2; neighbours 1 H at 0.96 Å, 1 Cr at 1.99 Å, 3 Na at 2.30–2.36 Å
O ×2; neighbours 1 H at 0.96 Å, 1 Cr at 2.00 Å, 3 Na at 2.34–2.38 Å
Volume 509.3 Å³ per formula unit, formation energy -84.71 eV per formula unit